Crystal structure (computed, ±1.2 kcal/mol per atom)

Zr4Ni3As8
Space group P-4m2 (No. 115), 15 atoms in the conventional cell
Cell: a = 3.790 Å, c = 17.496 Å
Zr ×2 at 0.0000 0.5000 0.6230; neighbours 9 As at 2.83–3.40 Å, 2 Ni at 2.87 Å, 4 Zr at 3.79 Å
Zr ×2 at 0.0000 0.5000 0.1341; neighbours 8 As at 2.83–2.85 Å, 4 Ni at 3.02 Å, 4 Zr at 3.79 Å
Ni ×1 at 0.0000 0.0000 0.0000; neighbours 4 As at 2.39 Å, 4 Ni at 2.68 Å, 4 Zr at 3.02 Å
Ni ×1 at 0.5000 0.5000 0.5000; neighbours 4 As at 2.27 Å, 4 Zr at 2.87 Å
Ni ×1 at 0.5000 0.5000 0.0000; neighbours 4 As at 2.39 Å, 4 Ni at 2.68 Å, 4 Zr at 3.02 Å
As ×2 at 0.0000 0.5000 0.4284; neighbours 2 Ni at 2.27 Å, 5 Zr at 2.83–3.40 Å
As ×2 at 0.0000 0.5000 0.9171; neighbours 4 Ni at 2.39 Å, 4 Zr at 2.83 Å
As ×2 at 0.0000 0.0000 0.2559; neighbours 4 As at 2.68 Å, 4 Zr at 2.84 Å
As ×2 at 0.5000 0.5000 0.2557; neighbours 4 As at 2.68 Å, 4 Zr at 2.85 Å
Volume 251.4 Å³ per formula unit, formation energy -305 kcal/mol